Li2VP4O12 polymorphs (calculated, ±12 kJ/mol)

1) P2_1/c, 241.5 Å³ per formula unit, energy above the lowest 79.7 kJ/mol
   Li: 4 to 5 O at 1.91–2.38 Å
   V: 6 O at 2.09–2.17 Å
   P: 4 O at 1.47–1.60 Å
   O: 1 to 2 P at 1.47–1.60 Å, 0 to 2 Li at 1.91–2.38 Å, 0 to 1 V at 2.09–2.17 Å

2) C2/c, 240.5 Å³ per formula unit, energy above the lowest 37.1 kJ/mol
   Li: 3 O at 1.91–2.02 Å
   V: 6 O at 2.09–2.15 Å
   P: 4 O at 1.48–1.59 Å
   O: 1 to 2 P at 1.48–1.59 Å, 0 to 1 V at 2.09–2.15 Å, 0 to 2 Li at 1.91–2.02 Å

3) Pnma, 214.5 Å³ per formula unit, energy above the lowest 0.0 kJ/mol
   Li: 4 O at 1.98–2.15 Å
   V: 6 O at 2.07–2.18 Å
   P: 4 O at 1.47–1.60 Å
   O: 1 to 2 P at 1.47–1.60 Å, 0 to 2 Li at 1.98–2.15 Å, 0 to 1 V at 2.07–2.18 Å

---

Li2VPO5 polymorphs (±6 kJ/mol)

1) P2_1/c, 89.1 Å³ per formula unit, energy above the lowest 0.0 kJ/mol
   Li: 4 to 5 O at 1.92–2.19 Å
   V: 6 O at 1.87–2.19 Å
   P: 4 O at 1.52–1.55 Å
   O: 0 to 1 P at 1.52–1.55 Å, 1 to 3 Li at 1.92–2.19 Å, 1 to 2 V at 1.87–2.19 Å

2) P1, 88.1 Å³ per formula unit, energy above the lowest 12.5 kJ/mol
   Li: 4 to 6 O at 1.86–2.42 Å
   V: 6 O at 1.88–2.15 Å
   P: 4 O at 1.52–1.55 Å
   O: 0 to 1 P at 1.52–1.55 Å, 1 to 4 Li at 1.86–2.42 Å, 1 to 2 V at 1.88–2.15 Å

3) Pmn2_1, 85.9 Å³ per formula unit, energy above the lowest 7.7 kJ/mol
   Li: 5 O at 2.03–2.16 Å
   V: 6 O at 1.85–2.18 Å
   P: 4 O at 1.53 Å
   O: 0 to 1 P at 1.53 Å, 2 Li at 2.03–2.16 Å, 1 to 2 V at 1.85–2.18 Å

4) P-1, 87.1 Å³ per formula unit, energy above the lowest 16.2 kJ/mol
   Li: 5 to 6 O at 1.87–2.42 Å
   V: 6 O at 1.89–2.17 Å
   P: 4 O at 1.52–1.56 Å
   O: 0 to 1 P at 1.52–1.56 Å, 1 to 3 Li at 1.87–2.42 Å, 1 to 2 V at 1.89–2.17 Å

---

VS2 polymorphs (±7 meV/atom)

1) P6_3/mmc, 51.0 Å³ per formula unit, relative energy 5 meV/atom
   V: 6 S at 2.35 Å
   S: 3 V at 2.35 Å

2) P-3m1, 50.2 Å³ per formula unit, relative energy 0 meV/atom
   V: 6 S at 2.35 Å
   S: 3 V at 2.35 Å

3) R-3m, 50.8 Å³ per formula unit, relative energy 5 meV/atom
   V: 6 S at 2.35 Å
   V: 6 S at 2.35 Å
   S: 3 V at 2.35 Å
   S: 3 V at 2.35 Å

4) R-3m, 55.0 Å³ per formula unit, relative energy 28 meV/atom
   V: 6 S at 2.35 Å
   S: 3 V at 2.35 Å

5) Fd-3m, 50.0 Å³ per formula unit, relative energy 53 meV/atom
   V: 6 S at 2.35 Å
   S: 3 V at 2.35 Å

6) P1, 179.3 Å³ per formula unit, relative energy 330 meV/atom
   V: 6 S at 2.27–2.41 Å
   S: 4 V at 2.41 Å
   S: 2 V at 2.27 Å

---

Crystal structures (±0.03 eV/atom)

V3P4S12
Space group C2 (No. 5), 38 atoms in the conventional cell
Cell: a = 5.867 Å, b = 10.214 Å, c = 12.798 Å, β = 99.07 °
V ×2 at 0.5000 0.3332 0.5000; neighbours 6 S at 2.51 Å
V ×2 at 0.5000 0.1748 0.0000; neighbours 6 S at 2.36–2.49 Å
V ×2 at 0.0000 0.1690 0.5000; neighbours 6 S at 2.51 Å
P ×4 at 0.5307 0.4986 0.0850; neighbours 3 S at 2.01–2.04 Å, 1 P at 2.15 Å
P ×4 at 0.5290 0.0010 0.5854; neighbours 3 S at 2.04 Å, 1 P at 2.16 Å
S ×4 at 0.8512 0.1558 0.1251; neighbours 1 P at 2.03 Å, 1 V at 2.41 Å
S ×4 at 0.3753 0.1687 0.6247; neighbours 1 P at 2.04 Å, 2 V at 2.51 Å
S ×4 at 0.3979 0.3248 0.1253; neighbours 1 P at 2.04 Å, 1 V at 2.36 Å
S ×4 at 0.8757 0.3336 0.6257; neighbours 1 P at 2.04 Å, 2 V at 2.51 Å
S ×4 at 0.3749 0.0115 0.1244; neighbours 1 P at 2.01 Å, 1 V at 2.49 Å
S ×4 at 0.8792 0.0011 0.6240; neighbours 1 P at 2.04 Å, 2 V at 2.51 Å
Volume 378.7 Å³ per formula unit, formation energy −0.586 eV/atom

RhPSe
Space group P2_13 (No. 198), 12 atoms in the conventional cell
Cell: a = 5.773 Å
P ×4 at 0.3858 0.8858 0.6142; neighbours 1 Se at 2.30 Å, 3 Rh at 2.35 Å
Rh ×4 at 0.9878 0.4878 0.0122; neighbours 3 P at 2.35 Å, 3 Se at 2.48 Å
Se ×4 at 0.6157 0.1157 0.3843; neighbours 1 P at 2.30 Å, 3 Rh at 2.48 Å
Volume 48.1 Å³ per formula unit, formation energy −0.740 eV/atom
Same arrangement of atoms: PtSbSe, CoPS, PtBiSb, CoPSe

Fe4O5F3
Space group Pmmn (No. 59), 24 atoms in the conventional cell, origin choice 2
Cell: a = 5.892 Å, b = 6.281 Å, c = 6.828 Å
Fe ×4 at 0.5150 0.7500 0.2371; neighbours 3 O at 1.88–1.93 Å, 3 F at 1.99–2.03 Å
Fe ×2 at 0.2500 0.2500 0.2290; neighbours 5 O at 1.91–1.99 Å, 1 F at 2.18 Å
Fe ×2 at 0.7500 0.2500 0.2637; neighbours 4 O at 1.85 Å, 2 F at 2.11–2.19 Å
O ×2 at 0.7500 0.7500 0.0510; neighbours 3 Fe at 1.88–1.91 Å
O ×8 at 0.5144 0.4435 0.2566; neighbours 3 Fe at 1.85–1.99 Å
F ×2 at 0.2500 0.7500 0.0566; neighbours 3 Fe at 1.99–2.19 Å
F ×2 at 0.2500 0.7500 0.4279; neighbours 3 Fe at 2.03–2.11 Å
F ×2 at 0.7500 0.7500 0.4514; neighbours 3 Fe at 2.01–2.18 Å
Volume 126.3 Å³ per formula unit, formation energy −1.857 eV/atom

---

Crystal structures (±3 kJ/mol per atom)

### MgV2S4
Space group P-3m1 (No. 164), 7 atoms in the conventional cell
Cell: a = 3.268 Å, c = 12.197 Å
Mg ×1 at 0.0000 0.0000 0.5000; neighbours 6 S at 2.50 Å
V ×2 at 0.6667 0.3333 0.7606; neighbours 6 S at 2.37–2.44 Å
S ×2 at 0.3333 0.6667 0.8788; neighbours 3 V at 2.37 Å
S ×2 at 0.6667 0.3333 0.3660; neighbours 3 V at 2.44 Å, 3 Mg at 2.50 Å
Volume 112.8 Å³ per formula unit, formation energy -735 kJ/mol

### MgVS3
Space group Ima2 (No. 46), 20 atoms in the conventional cell
Cell: a = 6.646 Å, b = 10.371 Å, c = 5.975 Å
Mg ×4 at 0.2500 0.8133 0.3483; neighbours 5 S at 2.51–2.53 Å
V ×4 at 0.7500 0.8094 0.7478; neighbours 5 S at 2.07–2.39 Å
S ×4 at 0.7500 0.9849 0.5811; neighbours 1 V at 2.07 Å, 1 Mg at 2.51 Å
S ×8 at 0.4858 0.1807 0.0495; neighbours 2 V at 2.38–2.39 Å, 2 Mg at 2.51–2.53 Å
Volume 102.9 Å³ per formula unit, formation energy -494 kJ/mol

### MgVS2
Space group P4/mmm (No. 123), 4 atoms in the conventional cell
Cell: a = 3.623 Å, c = 5.123 Å
Mg ×1 at 0.0000 0.0000 0.0000; neighbours 6 S at 2.56 Å
V ×1 at 0.5000 0.5000 0.5000; neighbours 6 S at 2.56 Å
S ×1 at 0.5000 0.5000 0.0000; neighbours 2 V at 2.56 Å, 4 Mg at 2.56 Å
S ×1 at 0.0000 0.0000 0.5000; neighbours 2 Mg at 2.56 Å, 4 V at 2.56 Å
Volume 67.2 Å³ per formula unit, formation energy -521 kJ/mol

### MgVS2
Space group R3m (No. 160), 12 atoms in the conventional cell
Cell: a = 3.558 Å, c = 18.652 Å
Mg ×3 at 0.6667 0.3333 0.1659; neighbours 6 S at 2.61–2.64 Å
V ×3 at 0.6667 0.3333 0.3333; neighbours 6 S at 2.53 Å
S ×3 at 0.3333 0.6667 0.2545; neighbours 3 V at 2.53 Å, 3 Mg at 2.64 Å
S ×3 at 0.3333 0.6667 0.0797; neighbours 3 V at 2.54 Å, 3 Mg at 2.61 Å
Volume 68.2 Å³ per formula unit, formation energy -480 kJ/mol

### MgV4S8
Space group F-43m (No. 216), 52 atoms in the conventional cell
Cell: a = 9.691 Å
Mg ×4 at 0.2500 0.7500 0.7500; neighbours 4 S at 2.34 Å
V ×16 at 0.6422 0.6422 0.6422; neighbours 6 S at 2.31–2.49 Å
S ×16 at 0.8783 0.8783 0.8783; neighbours 3 V at 2.31 Å
S ×16 at 0.3895 0.1105 0.1105; neighbours 1 Mg at 2.34 Å, 3 V at 2.49 Å
Volume 227.5 Å³ per formula unit, formation energy -1367 kJ/mol

### MgV4S8
Space group Cm (No. 8), 26 atoms in the conventional cell
Cell: a = 11.572 Å, b = 6.843 Å, c = 6.803 Å, β = 124.28 °
Mg ×2 at 0.4704 0.5000 0.0126; neighbours 6 S at 2.37–2.61 Å
V ×2 at 0.9762 0.5000 0.5138; neighbours 6 S at 2.28–2.48 Å, 2 V at 2.87 Å
V ×2 at 0.0307 0.5000 0.0146; neighbours 6 S at 2.19–2.66 Å
V ×4 at 0.7607 0.2841 0.5043; neighbours 6 S at 2.28–2.59 Å, 1 V at 2.87 Å
S ×4 at 0.0023 0.7558 0.7515; neighbours 3 V at 2.28–2.39 Å, 1 Mg at 2.61 Å
S ×2 at 0.7405 0.5000 0.2254; neighbours 3 V at 2.29–2.31 Å, 1 Mg at 2.60 Å
S ×2 at 0.7521 0.5000 0.7503; neighbours 3 V at 2.28–2.66 Å
S ×2 at 0.2598 0.5000 0.2518; neighbours 3 V at 2.19–2.59 Å
S ×2 at 0.2304 0.5000 0.6977; neighbours 1 Mg at 2.37 Å, 3 V at 2.46–2.48 Å
S ×4 at 0.0074 0.7244 0.2608; neighbours 3 V at 2.40–2.48 Å, 1 Mg at 2.40 Å
Volume 222.6 Å³ per formula unit, formation energy -1315 kJ/mol

---

V–S compounds (±0.7 kcal/mol per atom of the compound)

compound	S per V	formation energy per V (kcal/mol)	formation energy per S (kcal/mol)
V3S	0.33	-19	-57
V5S4	0.80	-43	-54
VS	1.00	-50	-50
V3S4	1.33	-63	-47
V5S8	1.60	-65	-41
V3S5	1.67	-64	-38
VS2	2.00	-65	-33
VS4	4.00	-71	-18

3 VS + S → V3S4: -39 ± 6 kcal/mol, or -39 per S
5 V3S4 + 4 S -> 3 V5S8: -28 ± 30 kcal/mol, or -7 per S
VS2 + 2 S → VS4: -5 ± 4 kcal/mol, or -3 per S

---

Mg2MV3S8 (R-3m), M = Ti, Fe, Co and Ni (±3 kJ/mol per atom)

- Mg2TiV3S8: a 7.244 Å, c 17.596 Å, volume per formula unit 266.7 Å³, M–S distance 2.45 Å, formation energy from the elements -1762 kJ/mol
- Mg2FeV3S8: a 7.211 Å, c 17.750 Å, volume per formula unit 266.5 Å³, M–S distance 2.46 Å, formation energy from the elements -1472 kJ/mol
- Mg2CoV3S8: a 7.086 Å, c 17.700 Å, volume per formula unit 256.5 Å³, M–S distance 2.32 Å, formation energy from the elements -1468 kJ/mol
- Mg2NiV3S8: a 7.132 Å, c 17.687 Å, volume per formula unit 259.9 Å³, M–S distance 2.40 Å, formation energy from the elements -1436 kJ/mol

---

V3S4 polymorphs (±5 kJ/mol)

A) P6_3/m, 115.8 Å³ per formula unit, relative energy 14.4 kJ/mol; a = 9.077 Å, c = 3.246 Å
   V (0.513, 0.882, 0.750): 6 S at 2.32–2.49 Å, 2 V at 2.78 Å
   S (0.667, 0.333, 0.750): 6 V at 2.44 Å
   S (0.653, 0.707, 0.750): 4 V at 2.32–2.49 Å

B) C2/m, 107.8 Å³ per formula unit, relative energy 170.2 kJ/mol; a = 12.072 Å, b = 3.058 Å, c = 7.000 Å, β = 123.4 °
   V (0.591, 0.500, 0.962): 7 S at 2.42–2.50 Å, 2 V at 2.52–2.78 Å
   V (0.500, 0.500, 0.500): 8 S at 2.40–3.00 Å, 2 V at 2.78 Å
   S (0.162, 0.500, 0.777): 5 V at 2.40–2.50 Å
   S (0.405, 0.000, 0.753): 6 V at 2.42–3.00 Å

C) C2/m, 107.5 Å³ per formula unit, relative energy 0.0 kJ/mol; a = 12.560 Å, b = 3.246 Å, c = 5.826 Å, β = 115.2 °
   V (0.500, 0.500, 0.500): 6 S at 2.39–2.43 Å
   V (0.758, 0.500, 0.815): 6 S at 2.31–2.54 Å, 2 V at 2.78 Å
   S (0.860, 0.500, 0.520): 5 V at 2.43–2.54 Å
   S (0.891, 0.000, 0.050): 4 V at 2.31–2.39 Å